## Relaxed crystal structures (computed, ±0.05 eV/atom)

### Mg6FeBO8
Space group Cm (No. 8), 32 atoms in the conventional cell
Cell: a = 5.796 Å, b = 6.004 Å, c = 8.584 Å, β = 90.54 °
Mg ×2 at 0.4941 0.5000 0.4984; neighbours 6 O at 2.09–2.12 Å
Mg ×2 at 0.9965 0.5000 0.5019; neighbours 6 O at 1.94–2.33 Å
Mg ×4 at 0.2413 0.2494 0.2484; neighbours 6 O at 2.05–2.18 Å
Mg ×4 at 0.7490 0.7444 0.7530; neighbours 6 O at 2.07–2.29 Å
Fe ×2 at 0.4180 0.5000 0.0011; neighbours 4 O at 1.90–2.24 Å
B ×2 at 0.9580 0.5000 0.0523; neighbours 3 O at 1.41–1.54 Å
O ×2 at 0.4933 0.5000 0.2518; neighbours 5 Mg at 2.08–2.12 Å, 1 Fe at 2.19 Å
O ×2 at 0.4961 0.5000 0.7459; neighbours 5 Mg at 2.07–2.12 Å, 1 Fe at 2.24 Å
O ×2 at 0.9953 0.5000 0.2303; neighbours 1 B at 1.54 Å, 5 Mg at 2.08–2.33 Å
O ×2 at 0.0023 0.5000 0.7281; neighbours 5 Mg at 1.94–2.11 Å
O ×4 at 0.8375 0.6928 0.0069; neighbours 1 B at 1.41 Å, 1 Fe at 1.90 Å, 2 Mg at 2.18–2.26 Å
O ×4 at 0.2452 0.2491 0.4868; neighbours 6 Mg at 2.05–2.29 Å
Volume 149.3 Å³ per formula unit, formation energy -2.631 eV/atom

---

### Li8Pr7Ge10
Space group Cmmm (No. 65), 50 atoms in the conventional cell
Cell: a = 6.864 Å, b = 33.298 Å, c = 4.410 Å
Li ×8 at 0.1901 0.4252 0.5000; neighbours 1 Li at 2.61 Å, 4 Ge at 2.63–2.75 Å, 5 Pr at 3.12–3.57 Å
Li ×8 at 0.3129 0.3566 0.0000; neighbours 4 Ge at 2.56–2.71 Å, 1 Li at 2.57 Å, 5 Pr at 3.13–3.63 Å
Pr ×4 at 0.0000 0.3394 0.5000; neighbours 8 Ge at 3.13–3.61 Å, 6 Li at 3.13 Å, 5 Pr at 3.95–4.41 Å
Pr ×4 at 0.0000 0.2210 0.5000; neighbours 9 Ge at 3.11–3.30 Å, 4 Li at 3.63 Å, 7 Pr at 3.94–4.41 Å
Pr ×4 at 0.0000 0.0575 0.0000; neighbours 6 Li at 3.12–3.13 Å, 8 Ge at 3.18–3.64 Å, 5 Pr at 3.83–4.41 Å
Pr ×2 at 0.0000 0.5000 0.0000; neighbours 6 Ge at 3.09–3.13 Å, 8 Li at 3.57 Å, 6 Pr at 3.93–4.41 Å
Ge ×8 at 0.1822 0.2846 0.0000; neighbours 2 Ge at 2.48–2.50 Å, 1 Li at 2.56 Å, 6 Pr at 3.11–3.30 Å
Ge ×4 at 0.0000 0.1269 0.5000; neighbours 6 Li at 2.61–2.75 Å, 5 Pr at 3.13–3.61 Å
Ge ×4 at 0.0000 0.4061 0.0000; neighbours 6 Li at 2.64–2.71 Å, 5 Pr at 3.13–3.64 Å
Ge ×4 at 0.3154 0.5000 0.5000; neighbours 1 Ge at 2.53 Å, 2 Li at 2.63 Å, 6 Pr at 3.09–3.18 Å
Volume 503.9 Å³ per formula unit, formation energy -0.766 eV/atom

---

### Cs2RbAsI6
Space group Fm-3m (No. 225), 40 atoms in the conventional cell
Cell: a = 12.323 Å
Cs ×8 at 0.2500 0.2500 0.2500; neighbours 12 I at 4.36 Å
Rb ×4 at 0.5000 0.0000 0.5000; neighbours 6 I at 3.34 Å
As ×4 at 0.5000 0.0000 0.0000; neighbours 6 I at 2.82 Å
I ×24 at 0.2289 0.0000 0.5000; neighbours 1 As at 2.82 Å, 1 Rb at 3.34 Å, 4 Cs at 4.36 Å
Volume 467.8 Å³ per formula unit, formation energy -1.071 eV/atom